Relaxed crystal structures (calculated, ±0.05 eV per atom)

VNiGe
Space group Pnma (No. 62), 12 atoms in the conventional cell
Cell: a = 6.070 Å, b = 3.655 Å, c = 7.036 Å
V ×4 at 0.0276 0.7500 0.6719; neighbours 5 Ge at 2.55–2.63 Å, 6 Ni at 2.81–2.83 Å, 6 V at 3.05–3.65 Å
Ni ×4 at 0.1462 0.7500 0.0594; neighbours 4 Ge at 2.32–2.36 Å, 2 Ni at 2.68 Å, 6 V at 2.81–2.83 Å
Ge ×4 at 0.7652 0.7500 0.1277; neighbours 4 Ni at 2.32–2.36 Å, 5 V at 2.55–2.63 Å
Volume 39.0 Å³ per formula unit, formation energy -1.22 eV per formula unit

Y2NiGe6
Space group Amm2 (No. 38), 18 atoms in the conventional cell
Cell: a = 4.017 Å, b = 3.958 Å, c = 21.236 Å
Y ×2 at 0.5000 0.5000 0.2777; neighbours 10 Ge at 2.95–3.16 Å, 6 Y at 3.96–4.02 Å
Y ×2 at 0.5000 0.0000 0.1133; neighbours 10 Ge at 3.01–3.30 Å, 4 Ni at 3.08 Å, 6 Y at 3.96–4.02 Å
Ni ×2 at 0.0000 0.5000 0.0553; neighbours 5 Ge at 2.28–2.34 Å, 4 Y at 3.08 Å
Ge ×2 at 0.5000 0.0000 0.4988; neighbours 2 Ni at 2.34 Å, 5 Ge at 2.47–2.82 Å, 2 Y at 3.14 Å
Ge ×2 at 0.5000 0.0000 0.3827; neighbours 5 Ge at 2.47–2.82 Å, 2 Y at 2.98 Å
Ge ×2 at 0.0000 0.5000 0.4983; neighbours 2 Ni at 2.32 Å, 5 Ge at 2.48–2.82 Å, 2 Y at 3.16 Å
Ge ×2 at 0.0000 0.5000 0.3817; neighbours 5 Ge at 2.48–2.82 Å, 2 Y at 2.98 Å
Ge ×2 at 0.0000 0.5000 0.1628; neighbours 1 Ni at 2.28 Å, 2 Ge at 2.52 Å, 6 Y at 3.01–3.16 Å
Ge ×2 at 0.0000 0.0000 0.2366; neighbours 2 Ge at 2.52 Å, 6 Y at 2.95–3.30 Å
Volume 168.8 Å³ per formula unit, formation energy -5.17 eV per formula unit